# Crystal structure (calculated, from a machine-learned potential, ±0.03 eV/atom)

### RbGa2P5O16
Space group Pc (No. 7), 48 atoms in the conventional cell
Cell: a = 7.365 Å, b = 9.170 Å, c = 10.150 Å, β = 112.19 °
Rb ×2 at 0.9754 0.2969 0.2233; neighbours 12 O at 3.02–3.73 Å
Ga ×2 at 0.9158 0.8691 0.1272; neighbours 6 O at 1.89–2.05 Å
Ga ×2 at 0.3554 0.6379 0.5187; neighbours 6 O at 1.88–2.06 Å
P ×2 at 0.0995 0.0847 0.9601; neighbours 4 O at 1.50–1.62 Å
P ×2 at 0.6037 0.3635 0.6183; neighbours 4 O at 1.49–1.60 Å
P ×2 at 0.2649 0.3731 0.6890; neighbours 4 O at 1.50–1.63 Å
P ×2 at 0.5524 0.7939 0.8604; neighbours 4 O at 1.47–1.60 Å
P ×2 at 0.4996 0.9568 0.5006; neighbours 4 O at 1.49–1.60 Å
O ×2 at 0.4679 0.9547 0.8574; neighbours 2 P at 1.60 Å
O ×2 at 0.3112 0.0065 0.0322; neighbours 2 P at 1.57–1.62 Å
O ×2 at 0.4506 0.7283 0.7195; neighbours 1 P at 1.47 Å, 1 Ga at 2.06 Å, 1 Rb at 3.52 Å
O ×2 at 0.1289 0.7530 0.4776; neighbours 1 P at 1.50 Å, 1 Ga at 1.88 Å, 1 Rb at 3.14 Å
O ×2 at 0.5032 0.2024 0.9718; neighbours 1 P at 1.49 Å, 1 Ga at 1.99 Å, 1 Rb at 3.56 Å
O ×2 at 0.2759 0.4381 0.8284; neighbours 1 P at 1.51 Å, 1 Ga at 1.93 Å, 1 Rb at 3.19 Å
O ×2 at 0.6711 0.9778 0.1158; neighbours 1 P at 1.49 Å, 1 Ga at 2.02 Å, 1 Rb at 3.60 Å
O ×2 at 0.4783 0.7153 0.9716; neighbours 2 P at 1.60 Å, 1 Rb at 3.61 Å
O ×2 at 0.2116 0.4865 0.5722; neighbours 1 P at 1.51 Å, 1 Ga at 1.94 Å, 2 Rb at 3.37–3.73 Å
O ×2 at 0.8054 0.6973 0.1831; neighbours 1 P at 1.49 Å, 1 Ga at 1.95 Å
O ×2 at 0.9832 0.0356 0.0452; neighbours 1 P at 1.50 Å, 1 Ga at 1.89 Å, 1 Rb at 3.02 Å
O ×2 at 0.1457 0.2367 0.6436; neighbours 1 P at 1.50 Å, 1 Ga at 1.90 Å
O ×2 at 0.7715 0.2046 0.4232; neighbours 1 P at 1.49 Å, 1 Ga at 2.05 Å, 1 Rb at 3.06 Å
O ×2 at 0.5973 0.5248 0.5906; neighbours 1 P at 1.50 Å, 1 Ga at 1.95 Å, 1 Rb at 3.07 Å
O ×2 at 0.0241 0.0353 0.8076; neighbours 1 P at 1.50 Å, 1 Ga at 1.91 Å, 1 Rb at 3.15 Å
O ×2 at 0.4875 0.3236 0.7136; neighbours 2 P at 1.56–1.63 Å
Volume 317.4 Å³ per formula unit, formation energy -2.491 eV/atom